## GSbO3 in Pm-3m (No. 221): G = Nd, Eu, Dy and Ho (computed, ±0.03 eV/atom)

compound  a (Å)  formation energy (eV/atom)
NdSbO3    4.179  −1.944
EuSbO3    4.150  −2.157
DySbO3    4.152  −1.853
HoSbO3    4.148  −1.800

---

## Q2SbO2 in I4/mmm (No. 139): Q = La, Ce, Pr, Sm, Gd, Tb, Dy, Ho and Er (±3 kJ/mol per atom)

| compound | a (Å) | c (Å) | formation energy (kJ/mol) |
| --- | --- | --- | --- |
| La2SbO2 | 4.032 | 13.873 | -1415 |
| Ce2SbO2 | 3.973 | 13.484 | -1428 |
| Pr2SbO2 | 3.954 | 13.477 | -1410 |
| Sm2SbO2 | 3.884 | 13.300 | -1410 |
| Gd2SbO2 | 3.858 | 13.213 | -1418 |
| Tb2SbO2 | 3.837 | 13.046 | -1434 |
| Dy2SbO2 | 3.822 | 13.010 | -1436 |
| Ho2SbO2 | 3.802 | 12.986 | -1442 |
| Er2SbO2 | 3.788 | 12.955 | -1445 |

---

## Sb oxides (±0.03 eV per atom of the compound)

compound  O per Sb  formation energy per Sb (eV)  formation energy per O (eV)
Sb2O3     1.50      -3.70                         -2.47
SbO2      2.00      -4.78                         -2.39
Sb2O5     2.50      -5.28                         -2.11

2 Sb2O3 + O2 -> 4 SbO2: -4.30 ± 0.2 eV, or -2.15 per O
4 SbO2 + O2 → 2 Sb2O5: -1.98 ± 0.3 eV, or -0.99 per O

---

## Mixtures of solids and their lowest-energy products at 0 K

5 Sb2O3 + 6 Ta = 10 Sb + 3 Ta2O5   -632 ± 14 kcal/mol
Cr2O3 + Sb2O5 = 2 CrSbO4   -34 ± 5 kcal/mol
MgSe + CeSe2: no products of lower energy found
Nd2Se3 + W: no products of lower energy found

---

## Z3SbO3 in C2/m (No. 12): Z = La, Sm, Gd, Dy and Ho (±0.7 kcal/mol per atom)

compound  a (Å)   b (Å)  c (Å)   β (°)  volume per formula unit (Å³)  formation energy (kcal/mol)
La3SbO3   13.821  4.093  12.308  118.6  152.8                         -496
Sm3SbO3   13.372  3.888  11.928  118.5  136.2                         -497
Gd3SbO3   13.234  3.858  11.817  118.5  132.6                         -499
Dy3SbO3   13.048  3.812  11.668  118.4  127.6                         -507
Ho3SbO3   12.983  3.794  11.616  118.3  125.9                         -509

---

## Reactions of solids, 0 K

Sb2O3 + 3 K2O -> 2 K3SbO3   -136 ± 5 kcal/mol
4 CaO + 3 Bi2O3 -> Ca4Bi6O13   -22 ± 9 kcal/mol
LaBr3 + 3 BaBr2 -> Ba3LaBr9   8 ± 2 kcal/mol
Na2O + PtO2 -> Na2PtO3   -47 ± 2 kcal/mol